Crystal structure (calculated, machine-learned potential, ±0.05 eV/atom)

### Hf20BSi12
Space group P2/m (No. 10), 33 atoms in the conventional cell
Cell: a = 5.511 Å, b = 13.578 Å, c = 7.843 Å, β = 90.03 °
Hf ×2 at 0.0000 0.6658 0.0000; neighbours 8 Hf at 2.76–3.32 Å, 6 Si at 2.78 Å
Hf ×2 at 0.0000 0.1675 0.5000; neighbours 8 Hf at 2.76–3.33 Å, 6 Si at 2.78 Å
Hf ×2 at 0.5000 0.8336 0.5000; neighbours 8 Hf at 2.76–3.30 Å, 6 Si at 2.77 Å
Hf ×2 at 0.5000 0.3331 0.0000; neighbours 8 Hf at 2.76–3.30 Å, 6 Si at 2.77 Å
Hf ×2 at 0.2525 0.0000 0.2467; neighbours 1 B at 2.37 Å, 5 Si at 2.71–3.01 Å, 10 Hf at 3.30–3.40 Å
Hf ×2 at 0.2500 0.5000 0.7521; neighbours 5 Si at 2.69–2.97 Å, 10 Hf at 3.28–3.41 Å
Hf ×4 at 0.2490 0.6248 0.3754; neighbours 5 Si at 2.69–2.97 Å, 10 Hf at 3.29–3.41 Å
Hf ×4 at 0.2549 0.1243 0.8756; neighbours 1 B at 2.37 Å, 5 Si at 2.71–3.01 Å, 10 Hf at 3.29–3.42 Å
Si ×2 at 0.2512 0.0000 0.6046; neighbours 9 Hf at 2.71–3.01 Å
Si ×2 at 0.2513 0.5000 0.1088; neighbours 9 Hf at 2.69–2.97 Å
Si ×4 at 0.2507 0.8024 0.1974; neighbours 9 Hf at 2.71–3.01 Å
Si ×4 at 0.2514 0.3043 0.6958; neighbours 9 Hf at 2.69–2.97 Å
B ×1 at 0.5000 0.0000 0.0000; neighbours 6 Hf at 2.37 Å
Volume 586.9 Å³ per formula unit, formation energy -0.826 eV/atom